## Polymorphs of BaCaSmBiO6 (computed, from a machine-learned potential, ±6 kJ/mol)

a) F-43m, 157.3 Å³ per formula unit, energy above the lowest 112.6 kJ/mol; a = 8.569 Å
   Ba: 12 O at 3.03 Å
   Ca: 12 O at 3.03 Å
   Sm: 6 O at 2.23 Å
   Bi: 6 O at 2.06 Å
   O: 1 Bi at 2.06 Å, 1 Sm at 2.23 Å, 2 Ca at 3.03 Å, 2 Ba at 3.03 Å

b) P-1, 151.4 Å³ per formula unit, energy above the lowest 0.0 kJ/mol; a = 5.942 Å, b = 5.983 Å, c = 8.518 Å, α = 90.1 °, β = 90.2 °, γ = 90.1 °
   Ba: 10 O at 2.64–3.31 Å
   Ca: 8 O at 2.38–3.11 Å
   Sm: 6 O at 2.24–2.33 Å
   Bi: 6 O at 2.06–2.12 Å
   O: 1 Bi at 2.06–2.12 Å, 1 Sm at 2.24–2.33 Å, 1 to 2 Ba at 2.64–3.31 Å, 1 to 2 Ca at 2.38–3.11 Å

c) P222, 151.5 Å³ per formula unit, energy above the lowest 0.0 kJ/mol; a = 8.439 Å, b = 8.460 Å, c = 8.488 Å
   Ba: 12 O at 2.64–3.62 Å
   Ca: 4 to 8 O at 2.36–3.04 Å
   Sm: 6 O at 2.24–2.30 Å
   Bi: 6 O at 2.07–2.10 Å
   O: 1 Bi at 2.07–2.10 Å, 1 Sm at 2.24–2.30 Å, 1 to 3 Ba at 2.64–3.62 Å, 0 to 2 Ca at 2.36–3.04 Å